Relaxed crystal structures (computed, machine-learned potential, ±0.7 kcal/mol per atom)

### AgScO2
Space group R3m (No. 160), 12 atoms in the conventional cell
Cell: a = 3.152 Å, c = 18.135 Å
Sc ×3 at 0.6667 0.3333 0.3354; neighbours 6 O at 2.08–2.14 Å
Ag ×3 at 0.3333 0.6667 0.5087; neighbours 4 O at 2.14–2.54 Å
O ×3 at 0.3333 0.6667 0.3906; neighbours 3 Sc at 2.08 Å, 1 Ag at 2.14 Å
O ×3 at 0.6667 0.3333 0.6063; neighbours 3 Sc at 2.14 Å, 3 Ag at 2.54 Å
Volume 52.0 Å³ per formula unit, formation energy -228 kcal/mol

### AgScO2
Space group R-3m (No. 166), 12 atoms in the conventional cell
Cell: a = 3.201 Å, c = 18.487 Å
Sc ×3 at 0.6667 0.3333 0.8333; neighbours 6 O at 2.11 Å
Ag ×3 at 0.3333 0.6667 0.6667; neighbours 2 O at 2.06 Å
O ×6 at 0.3333 0.6667 0.7782; neighbours 1 Ag at 2.06 Å, 3 Sc at 2.11 Å
Volume 54.7 Å³ per formula unit, formation energy -237 kcal/mol
Same arrangement of atoms: CrAuS2

### AgScO2
Space group P6_3/mmc (No. 194), 8 atoms in the conventional cell
Cell: a = 3.200 Å, c = 12.325 Å
Sc ×2 at 0.0000 0.0000 0.0000; neighbours 6 O at 2.11 Å
Ag ×2 at 0.6667 0.3333 0.7500; neighbours 2 O at 2.06 Å
O ×4 at 0.3333 0.6667 0.4173; neighbours 1 Ag at 2.06 Å, 3 Sc at 2.11 Å
Volume 54.7 Å³ per formula unit, formation energy -237 kcal/mol
Same arrangement of atoms: AgFeO2, CoFeO2, GaAuO2

### Ag2SeO4
Space group Fddd (No. 70), 56 atoms in the conventional cell, origin choice 2
Cell: a = 6.016 Å, b = 10.388 Å, c = 12.928 Å
Ag ×16 at 0.3750 0.5576 0.3750; neighbours 6 O at 2.39–2.66 Å
Se ×8 at 0.3750 0.8750 0.3750; neighbours 4 O at 1.64 Å
O ×32 at 0.0296 0.4696 0.3028; neighbours 1 Se at 1.64 Å, 3 Ag at 2.39–2.66 Å
Volume 101.0 Å³ per formula unit, formation energy -102 kcal/mol